Crystal structure (calculated, machine-learned potential, ±5 kJ/mol per atom)

LiLa2Ir
Space group Fm-3m (No. 225), 16 atoms in the conventional cell
Cell: a = 7.273 Å
Li ×4 at 0.0000 0.0000 0.5000; neighbours 8 La at 3.15 Å
La ×8 at 0.2500 0.2500 0.7500; neighbours 4 Ir at 3.15 Å, 4 Li at 3.15 Å, 18 La at 3.64–5.14 Å
Ir ×4 at 0.0000 0.5000 0.5000; neighbours 8 La at 3.15 Å
Volume 96.2 Å³ per formula unit, formation energy -112 kJ/mol


Crystal structure (±0.7 kcal/mol per atom)

### K2AgAuF6
Space group Fm-3m (No. 225), 40 atoms in the conventional cell
Cell: a = 8.754 Å
K ×8 at 0.2500 0.2500 0.7500; neighbours 12 F at 3.10 Å
Ag ×4 at 0.0000 0.0000 0.5000; neighbours 6 F at 2.28 Å
Au ×4 at 0.0000 0.0000 0.0000; neighbours 6 F at 2.09 Å
F ×24 at 0.7393 0.0000 0.5000; neighbours 1 Au at 2.09 Å, 1 Ag at 2.28 Å, 4 K at 3.10 Å
Volume 167.7 Å³ per formula unit, formation energy -401 kcal/mol
Same arrangement of atoms: Cs2AgNdI6, Ba2CrMoO6, K2LiYBr6, K2NaPrI6